# Mixtures of solids and their lowest-energy products at 0 K (calculated)

Nd2O3 + Co: no products of lower energy found

H2Se + MnSe → H2 + MnSe2
Formation energies (kJ/mol): H2Se 1; MnSe -185; H2 0; MnSe2 -203.
ΔE = 1×(0) + 1×(-203) − 1×(1) − 1×(-185) = -19 ± 30 kJ/mol

2 BI3 + 3 Pb → 2 B + 3 PbI2
Formation energies (kJ/mol): BI3 -40.0; Pb 0.0; B 0.0; PbI2 -174.8.
ΔE = 2×(0.0) + 3×(-174.8) − 2×(-40.0) − 3×(0.0) ≈ -444 ± 20 kJ/mol

TbBr3 + NdBr3: no products of lower energy found

HoCl3 + AuCl3: no products of lower energy found

TbBr3 + Ru: no products of lower energy found

NdI3 + PI3: no products of lower energy found

LuBr3 + 3 Cs → Lu + 3 CsBr
Formation energies (kJ/mol): LuBr3 -768; Cs 0; Lu 0; CsBr -400.
ΔE = 1×(0) + 3×(-400) − 1×(-768) − 3×(0) = -432 ± 13 kJ/mol

* * *

BI3 + AsI3: no products of lower energy found

Mg3N2 + CeN: no products of lower energy found

* * *

BeBr2 + 2 Rb → Be + 2 RbBr   -4.38 ± 0.1 eV
TaCl5 + GaCl3: no products of lower energy found
17 CuSe + 17 Sm2Se3 → Cu3Se2 + 2 Sm10Se19 + 14 CuSmSe2   -4.43 ± 1.2 eV
K2O + Cs2O: no products of lower energy found
Sc2Se3 + Mn: no products of lower energy found
2 FeI2 + Hf → 2 Fe + HfI4   -2.77 ± 0.14 eV
SnS + Yb2S3: no products of lower energy found
3 SnBr4 + 4 Gd → 3 Sn + 4 GdBr3   -22.07 ± 0.4 eV

* * *

MnCl2 + MgCl2: no products of lower energy found

KI + HoI3: no products of lower energy found

RuBr3 + LaBr3: no products of lower energy found

CaSe + Rh: no products of lower energy found

CdCl2 + SrCl2: no products of lower energy found

LaBr3 + Gd: no products of lower energy found

6 Ag2S + 3 Ti → 11 Ag + AgTi3S6
Formation energies (kcal/mol): Ag2S -7.1; Ti 0.0; Ag 0.0; AgTi3S6 -294.6.
ΔE = 11×(0.0) + 1×(-294.6) − 6×(-7.1) − 3×(0.0) ≈ -252 ± 17 kcal/mol

ThI4 + 4 Na → Th + 4 NaI
Formation energies (kcal/mol): ThI4 -160.1; Na 0.0; Th 0.0; NaI -69.3.
ΔE = 1×(0.0) + 4×(-69.3) − 1×(-160.1) − 4×(0.0) ≈ -117 ± 4 kcal/mol

BeF2 + ThF4: no products of lower energy found

CuF2 + CoF3: no products of lower energy found